## Crystal structure (computed, machine-learned potential, ±0.04 eV/atom)

GdThO3
Space group Pmm2 (No. 25), 5 atoms in the conventional cell
Cell: a = 3.847 Å, b = 3.904 Å, c = 5.520 Å
Gd ×1 at 0.5000 0.5000 0.8320; neighbours 6 O at 2.32–2.47 Å
Th ×1 at 0.0000 0.0000 0.3629; neighbours 6 O at 2.33–2.39 Å
O ×1 at 0.5000 0.0000 0.6011; neighbours 2 Th at 2.33 Å, 2 Gd at 2.33 Å
O ×1 at 0.5000 0.0000 0.1058; neighbours 2 Th at 2.39 Å, 2 Gd at 2.47 Å
O ×1 at 0.0000 0.5000 0.5983; neighbours 2 Gd at 2.32 Å, 2 Th at 2.34 Å
Volume 82.9 Å³ per formula unit, formation energy -3.629 eV/atom